## Bond lengths by coordination number (calculated)

Pb–I: neighbours 6; average length, median 3.20 Å; average length, middle 80% 3.16–3.22 Å; crystals 39; example CaPbI4. Pb–I: neighbours 7; average length, median 3.33 Å; average length, middle 80% 3.28–3.37 Å; crystals 4; example Ca3Pb3I14.

---

bond      neighbours  average length, median (Å)  average length, middle 80% (Å)  crystals  example
Pb(II)–I  6           3.21                        3.17–3.22                       16        CaPbI4

---

## Lowest-energy products of mixtures of solids, 0 K

3 PdI2 + 2 Ce → 3 Pd + 2 CeI3   -1083 ± 20 kJ/mol
SbBr3 + MgBr2: no products of lower energy found
3 Na2O + 4 Bi → 3 NaBi + Na3BiO3   -45 ± 20 kJ/mol
20 TlBr3 + 15 Ti → Ti7Br16 + 8 TiBr3 + 20 TlBr   -6632 ± 80 kJ/mol